Relaxed crystal structures (computed, ±5 kJ/mol per atom)

### MgGd6WO12
Space group P1 (No. 1), 20 atoms in the conventional cell
Cell: a = 6.531 Å, b = 6.551 Å, c = 6.582 Å, α = 99.85 °, β = 99.33 °, γ = 99.51 °
Gd ×1; neighbours 7 O at 2.25–2.86 Å
Gd ×1; neighbours 7 O at 2.23–2.51 Å
Gd ×1; neighbours 7 O at 2.23–2.49 Å
Gd ×1; neighbours 7 O at 2.25–2.92 Å
Gd ×1; neighbours 7 O at 2.25–2.82 Å
Gd ×1; neighbours 7 O at 2.23–2.50 Å
Mg ×1; neighbours 6 O at 2.11–2.17 Å
W ×1; neighbours 6 O at 2.00–2.10 Å
O ×1; neighbours 1 W at 2.02 Å, 3 Gd at 2.34–2.49 Å
O ×1; neighbours 1 W at 2.07 Å, 1 Mg at 2.12 Å, 3 Gd at 2.26–2.86 Å
O ×1; neighbours 1 Mg at 2.13 Å, 4 Gd at 2.28–2.48 Å
O ×1; neighbours 4 Gd at 2.23–2.34 Å
O ×1; neighbours 1 W at 2.10 Å, 1 Mg at 2.11 Å, 3 Gd at 2.25–2.82 Å
O ×1; neighbours 4 Gd at 2.23–2.34 Å
O ×1; neighbours 1 Mg at 2.12 Å, 4 Gd at 2.27–2.51 Å
O ×1; neighbours 1 W at 2.07 Å, 3 Gd at 2.31–2.44 Å
O ×1; neighbours 1 Mg at 2.17 Å, 4 Gd at 2.26–2.46 Å
O ×1; neighbours 4 Gd at 2.23–2.33 Å
O ×1; neighbours 1 W at 2.00 Å, 3 Gd at 2.33–2.50 Å
O ×1; neighbours 1 W at 2.06 Å, 1 Mg at 2.11 Å, 3 Gd at 2.27–2.92 Å
Volume 268.3 Å³ per formula unit, formation energy -6499 kJ/mol

### LaRu3Si2
Space group Cccm (No. 66), 24 atoms in the conventional cell
Cell: a = 5.655 Å, b = 9.836 Å, c = 7.061 Å
La ×4; neighbours 6 Si at 3.09–3.49 Å, 12 Ru at 3.24–3.45 Å, 2 La at 3.53 Å
Si ×8; neighbours 6 Ru at 2.40–2.45 Å, 3 La at 3.09–3.49 Å
Ru ×8; neighbours 4 Si at 2.40–2.42 Å, 5 Ru at 2.84–3.12 Å, 4 La at 3.24–3.45 Å
Ru ×4; neighbours 4 Si at 2.45 Å, 6 Ru at 2.84–3.53 Å, 4 La at 3.33 Å
Volume 98.2 Å³ per formula unit, formation energy -358 kJ/mol

### CuAu3
Space group I4/mmm (No. 139), 8 atoms in the conventional cell
Cell: a = 3.951 Å, c = 7.979 Å
Cu ×2; neighbours 12 Au at 2.79 Å
Au ×4; neighbours 8 Au at 2.79 Å, 4 Cu at 2.81 Å
Au ×2; neighbours 4 Cu at 2.79 Å, 8 Au at 2.81 Å
Volume 62.3 Å³ per formula unit, formation energy -18 kJ/mol

### CaCuS2
Space group P4/mmm (No. 123), 4 atoms in the conventional cell
Cell: a = 4.596 Å, c = 3.717 Å
Ca ×1; neighbours 8 S at 2.96 Å
Cu ×1; neighbours 4 S at 2.30 Å
S ×2; neighbours 2 Cu at 2.30 Å, 4 Ca at 2.96 Å
Volume 78.5 Å³ per formula unit, formation energy -446 kJ/mol

### MgLa8Hf4O20
Space group Pm (No. 6), 33 atoms in the conventional cell
Cell: a = 11.192 Å, b = 3.926 Å, c = 11.944 Å, β = 91.11 °
La ×1; neighbours 7 O at 2.45–2.66 Å
La ×1; neighbours 8 O at 2.40–3.36 Å
La ×1; neighbours 7 O at 2.41–2.58 Å
La ×1; neighbours 7 O at 2.41–2.59 Å
La ×1; neighbours 7 O at 2.39–2.71 Å
La ×1; neighbours 7 O at 2.37–2.90 Å
La ×1; neighbours 8 O at 2.42–2.69 Å
La ×1; neighbours 7 O at 2.29–2.53 Å
Hf ×1; neighbours 5 O at 2.03–2.08 Å
Hf ×1; neighbours 5 O at 1.93–2.06 Å
Hf ×1; neighbours 5 O at 1.94–2.07 Å
Hf ×1; neighbours 5 O at 1.97–2.14 Å
Mg ×1; neighbours 4 O at 1.99–2.28 Å
O ×1; neighbours 4 La at 2.29–2.53 Å
O ×1; neighbours 1 Mg at 1.99 Å, 1 Hf at 2.06 Å, 3 La at 2.53–3.36 Å
O ×1; neighbours 1 Hf at 2.02 Å, 3 La at 2.45 Å
O ×1; neighbours 1 Hf at 2.03 Å, 3 La at 2.41–2.58 Å
O ×1; neighbours 2 Hf at 2.08 Å, 2 La at 2.58 Å
O ×1; neighbours 2 Hf at 2.06 Å, 2 La at 2.53–2.66 Å
O ×1; neighbours 1 Hf at 2.05 Å, 3 La at 2.43–2.51 Å
O ×1; neighbours 1 Hf at 2.04 Å, 3 La at 2.41–2.55 Å
O ×1; neighbours 1 Hf at 1.93 Å, 2 La at 2.49 Å
O ×1; neighbours 4 La at 2.37–2.51 Å
O ×1; neighbours 4 La at 2.38–2.58 Å
O ×1; neighbours 1 Hf at 1.94 Å, 2 La at 2.52 Å
O ×1; neighbours 1 Hf at 1.98 Å, 3 La at 2.39–2.57 Å
O ×1; neighbours 1 Hf at 2.02 Å, 3 La at 2.47–2.59 Å
O ×1; neighbours 2 Hf at 2.07 Å, 2 La at 2.45–2.69 Å
O ×1; neighbours 2 Hf at 2.14 Å, 1 Mg at 2.28 Å, 2 La at 2.57–2.71 Å
O ×1; neighbours 1 Hf at 2.14 Å, 2 Mg at 2.25 Å, 3 La at 2.49–2.90 Å
O ×1; neighbours 1 Hf at 2.06 Å, 3 La at 2.44–2.51 Å
O ×1; neighbours 1 Hf at 1.97 Å, 3 La at 2.48–2.51 Å
O ×1; neighbours 4 La at 2.40–2.47 Å
Volume 524.7 Å³ per formula unit, formation energy -11614 kJ/mol

### SiP2O7
Space group P2_1/c (No. 14), 40 atoms in the conventional cell
Cell: a = 4.692 Å, b = 11.960 Å, c = 8.848 Å, β = 120.83 °
Si ×4; neighbours 6 O at 1.74–1.77 Å
P ×4; neighbours 4 O at 1.50–1.59 Å
P ×4; neighbours 4 O at 1.49–1.58 Å
O ×4; neighbours 1 P at 1.51 Å, 1 Si at 1.74 Å
O ×4; neighbours 1 P at 1.51 Å, 1 Si at 1.77 Å
O ×4; neighbours 1 P at 1.50 Å, 1 Si at 1.74 Å
O ×4; neighbours 2 P at 1.58 Å
O ×4; neighbours 1 P at 1.51 Å, 1 Si at 1.77 Å
O ×4; neighbours 1 P at 1.49 Å, 1 Si at 1.74 Å
O ×4; neighbours 1 P at 1.51 Å, 1 Si at 1.77 Å
Volume 106.6 Å³ per formula unit, formation energy -2562 kJ/mol